Relaxed crystal structures (computed, ±1.2 kcal/mol per atom)

### CeSe2
Space group P1 (No. 1), 36 atoms in the conventional cell
Cell: a = 8.966 Å, b = 10.463 Å, c = 11.572 Å, α = 90.92 °, β = 91.87 °, γ = 113.14 °
Ce ×1 at 0.2851 0.9616 0.8980
Ce ×1 at 0.7646 0.8465 0.9194
Ce ×1 at 0.9580 0.3100 0.8921
Ce ×1 at 0.2946 0.0514 0.3365
Ce ×1 at 0.6234 0.6003 0.4156
Ce ×1 at 0.9823 0.3107 0.2933
Ce ×1 at 0.6346 0.9501 0.2413
Ce ×1 at 0.4225 0.4097 0.0783
Ce ×1 at 0.9736 0.6669 0.1577
Ce ×1 at 0.6828 0.0282 0.5939
Ce ×1 at 0.2476 0.2869 0.6235
Ce ×1 at 0.9582 0.6134 0.6538
Se ×1 at 0.2584 0.2385 0.8753
Se ×1 at 0.9667 0.6748 0.9036
Se ×1 at 0.6406 0.0636 0.8444
Se ×1 at 0.9804 0.8135 0.4038
Se ×1 at 0.9710 0.0574 0.4229
Se ×1 at 0.3310 0.3495 0.3394
Se ×1 at 0.6562 0.6886 0.1541
Se ×1 at 0.8985 0.0996 0.0859
Se ×1 at 0.0844 0.9847 0.1091
Se ×1 at 0.9357 0.3221 0.6316
Se ×1 at 0.3683 0.0608 0.5970
Se ×1 at 0.9990 0.0061 0.7468
Se ×1 at 0.2329 0.5321 0.7593
Se ×1 at 0.2959 0.8312 0.6696
Se ×1 at 0.7717 0.7950 0.6693
Se ×1 at 0.7436 0.3526 0.0880
Se ×1 at 0.6538 0.1846 0.3860
Se ×1 at 0.5002 0.1463 0.1085
Se ×1 at 0.3068 0.8479 0.1408
Se ×1 at 0.4346 0.6382 0.9099
Se ×1 at 0.1412 0.4781 0.1038
Se ×1 at 0.4737 0.7934 0.4275
Se ×1 at 0.5942 0.4572 0.6263
Se ×1 at 0.9339 0.5486 0.3934
Volume 83.1 Å³ per formula unit, formation energy -122 kcal/mol

### Tm6CoBi2
Space group P-62m (No. 189), 9 atoms in the conventional cell
Cell: a = 8.150 Å, c = 4.053 Å
Tm ×3 at 0.0000 0.6083 0.0000
Tm ×3 at 0.2334 0.0000 0.5000
Co ×1 at 0.0000 0.0000 0.0000
Bi ×2 at 0.6667 0.3333 0.5000
Volume 233.1 Å³ per formula unit, formation energy -118 kcal/mol

### Y4TiSn3O14
Space group R-3m (No. 166), 66 atoms in the conventional cell
Cell: a = 7.245 Å, c = 17.860 Å
Y ×3 at 0.6667 0.3333 0.8333
Y ×9 at 0.8333 0.6667 0.6667
Ti ×3 at 0.0000 0.0000 0.0000
Sn ×9 at 0.1667 0.3333 0.8333
O ×18 at 0.1352 0.8648 0.9453
O ×18 at 0.8577 0.1423 0.8019
O ×6 at 0.6667 0.3333 0.7078
Volume 270.6 Å³ per formula unit, formation energy -1601 kcal/mol